Lowest-energy products of mixtures of solids, 0 K (computed)

LiF + Xe: no products of lower energy found
TlF + Li = Tl + LiF   -294 ± 6 kJ/mol
ThS2 + Pr2S3 = Pr2ThS5   -11 ± 18 kJ/mol
Nd2S3 + 2 Sm = Nd + NdS + 2 SmS   -218 ± 20 kJ/mol
RuCl3 + WCl4: no products of lower energy found
3 H2Se + 2 Pr = 3 H2 + Pr2Se3   -1071 ± 60 kJ/mol
MgTe + Ag2Te: no products of lower energy found
UTe3 + PdTe = PdTe2 + UTe2   -15 ± 17 kJ/mol

* * *

2 ReCl4 + PCl5 = Re2PCl13   -79 ± 11 kJ/mol
7 PdS2 + 14 Be = BePd3 + 13 BeS + Pd4S   -2949 ± 120 kJ/mol
Ag2Te + Cr2Te3: no products of lower energy found
2 AuCl3 + 3 SnCl2 = 2 Au + 3 SnCl4   -399 ± 30 kJ/mol
XeF4 + Tc = Xe + TcF4   -719 ± 11 kJ/mol
As2S3 + 3 Fe = FeS + 2 FeAsS   -286 ± 30 kJ/mol
4 AgBr + Th = 4 Ag + ThBr4   -571 ± 17 kJ/mol
MgI2 + ThI4: no products of lower energy found